## Crystal structures (computed, machine-learned potential, ±0.05 eV/atom)

### LiMg2Au
Space group Fm-3m (No. 225), 16 atoms in the conventional cell
Cell: a = 6.501 Å
Li ×4; neighbours 8 Mg at 2.82 Å, 6 Au at 3.25 Å
Mg ×8; neighbours 4 Au at 2.82 Å, 4 Li at 2.82 Å, 6 Mg at 3.25 Å
Au ×4; neighbours 8 Mg at 2.82 Å, 6 Li at 3.25 Å
Volume 68.7 Å³ per formula unit, formation energy -0.432 eV/atom

### Sr3Dy
Space group P6_3/mmc (No. 194), 8 atoms in the conventional cell
Cell: a = 8.126 Å, c = 6.587 Å
Sr ×6; neighbours 8 Sr at 3.95–4.18 Å, 4 Dy at 4.01–4.06 Å
Dy ×2; neighbours 12 Sr at 4.01–4.06 Å
Volume 188.3 Å³ per formula unit, formation energy 0.225 eV/atom

### CeCu4P2
Space group Pnnm (No. 58), 42 atoms in the conventional cell
Cell: a = 10.930 Å, b = 14.666 Å, c = 3.872 Å
Ce ×4; neighbours 7 P at 2.91–3.82 Å, 11 Cu at 3.09–3.40 Å, 3 Ce at 3.87–4.22 Å
Ce ×2; neighbours 6 P at 2.95 Å, 10 Cu at 3.12–3.27 Å, 4 Ce at 3.87–4.22 Å
Cu ×4; neighbours 9 Cu at 2.38–2.73 Å, 2 P at 2.46 Å, 1 Ce at 3.19 Å
Cu ×4; neighbours 2 P at 2.39 Å, 8 Cu at 2.58–2.68 Å, 2 Ce at 3.22 Å
Cu ×4; neighbours 4 P at 2.42–2.47 Å, 3 Cu at 2.62–2.80 Å, 5 Ce at 3.25–3.40 Å
Cu ×4; neighbours 3 P at 2.41–2.46 Å, 6 Cu at 2.58–2.66 Å, 3 Ce at 3.21–3.27 Å
Cu ×4; neighbours 3 P at 2.31–2.41 Å, 7 Cu at 2.58–2.77 Å, 2 Ce at 3.09–3.12 Å
Cu ×4; neighbours 4 P at 2.33–2.58 Å, 5 Cu at 2.47–2.80 Å, 3 Ce at 3.09–3.23 Å
P ×4; neighbours 5 Cu at 2.41–2.58 Å, 4 Ce at 2.95–3.02 Å
P ×4; neighbours 7 Cu at 2.31–2.46 Å, 3 Ce at 2.91–3.82 Å
P ×4; neighbours 6 Cu at 2.33–2.47 Å, 3 Ce at 2.95–3.04 Å
Volume 103.5 Å³ per formula unit, formation energy -0.633 eV/atom

### CeSe2
Space group I4_1/amd (No. 141), 12 atoms in the conventional cell
Cell: a = 5.594 Å, c = 12.570 Å
Ce ×4; neighbours 6 Se at 2.80 Å
Se ×8; neighbours 3 Ce at 2.80 Å
Volume 98.4 Å³ per formula unit, formation energy -1.571 eV/atom